Relaxed crystal structures (computed, from a machine-learned potential, ±0.03 eV per atom)

### Mg6MnSiO8
Space group Cm (No. 8), 32 atoms in the conventional cell
Cell: a = 5.979 Å, b = 6.200 Å, c = 8.480 Å, β = 90.03 °
Mg ×2 at 0.0067 0.0000 0.4996; neighbours 6 O at 2.07–2.15 Å
Mg ×2 at 0.5060 0.0000 0.4991; neighbours 6 O at 1.99–2.16 Å
Mg ×4 at 0.2550 0.7485 0.2539; neighbours 6 O at 2.05–2.17 Å
Mg ×4 at 0.2557 0.7482 0.7460; neighbours 6 O at 2.12–2.25 Å
Mn ×2 at 0.0349 0.0000 0.9991; neighbours 6 O at 2.10–2.38 Å
Si ×2 at 0.5036 0.0000 0.0156; neighbours 3 O at 1.67–2.01 Å
O ×2 at 0.0058 0.0000 0.2552; neighbours 5 Mg at 2.07–2.16 Å, 1 Mn at 2.18 Å
O ×2 at 0.0062 0.0000 0.7445; neighbours 5 Mg at 2.08–2.16 Å, 1 Mn at 2.17 Å
O ×2 at 0.5081 0.0000 0.2526; neighbours 1 Si at 2.01 Å, 5 Mg at 2.09–2.17 Å
O ×2 at 0.5087 0.0000 0.7332; neighbours 5 Mg at 1.99–2.18 Å
O ×4 at 0.6926 0.1970 0.0046; neighbours 1 Si at 1.67 Å, 2 Mn at 2.10–2.38 Å, 2 Mg at 2.17–2.25 Å
O ×4 at 0.2568 0.7504 0.4961; neighbours 6 Mg at 2.05–2.16 Å
Volume 157.2 Å³ per formula unit, formation energy -43.27 eV per formula unit

### MgMnSiO5
Space group P-1 (No. 2), 16 atoms in the conventional cell
Cell: a = 5.029 Å, b = 5.294 Å, c = 6.729 Å, α = 105.55 °, β = 101.07 °, γ = 108.53 °
Mg ×2 at 0.8528 0.2108 0.7693; neighbours 5 O at 1.98–2.24 Å
Mn ×1 at 0.5000 0.5000 0.5000; neighbours 6 O at 1.82–1.93 Å
Mn ×1 at 0.5000 0.5000 0.0000; neighbours 6 O at 1.83–1.94 Å
Si ×2 at 0.1918 0.8208 0.7428; neighbours 4 O at 1.63–1.65 Å
O ×2 at 0.3947 0.5646 0.2492; neighbours 2 Mn at 1.82 Å, 1 Mg at 1.98 Å
O ×2 at 0.1978 0.6312 0.9016; neighbours 1 Si at 1.65 Å, 1 Mn at 1.94 Å, 2 Mg at 2.16–2.24 Å
O ×2 at 0.4766 0.8514 0.6552; neighbours 1 Si at 1.63 Å, 1 Mn at 1.93 Å, 1 Mg at 2.04 Å
O ×2 at 0.0985 0.2920 0.4645; neighbours 1 Si at 1.63 Å, 1 Mn at 1.90 Å
O ×2 at 0.7976 0.8722 0.1147; neighbours 1 Si at 1.63 Å, 1 Mn at 1.89 Å, 1 Mg at 2.01 Å
Volume 78.0 Å³ per formula unit, formation energy -21.05 eV per formula unit

### Mg3Mn2Si3O12
Space group C2/c (No. 15), 160 atoms in the conventional cell
Cell: a = 11.688 Å, b = 16.296 Å, c = 10.072 Å, β = 125.36 °
Mg ×8 at 0.4364 0.8095 0.8729; neighbours 8 O at 2.16–2.50 Å
Mg ×8 at 0.8057 0.9403 0.6336; neighbours 8 O at 2.18–2.57 Å
Mg ×4 at 0.5000 0.8724 0.2500; neighbours 8 O at 2.22–2.39 Å
Mg ×4 at 0.5000 0.6225 0.7500; neighbours 8 O at 2.21–2.37 Å
Mn ×4 at 0.7500 0.7500 0.5000; neighbours 6 O at 1.90–2.10 Å
Mn ×4 at 0.7500 0.7500 0.0000; neighbours 6 O at 1.89–2.12 Å
Mn ×4 at 0.0000 0.0000 0.5000; neighbours 6 O at 1.87–2.13 Å
Mn ×4 at 0.0000 0.5000 0.0000; neighbours 6 O at 1.92–2.12 Å
Si ×8 at 0.4308 0.6889 0.3709; neighbours 4 O at 1.62–1.64 Å
Si ×8 at 0.6886 0.0659 0.3852; neighbours 4 O at 1.63–1.65 Å
Si ×8 at 0.7462 0.3763 0.2392; neighbours 4 O at 1.62 Å
O ×8 at 0.6563 0.9306 0.7048; neighbours 1 Si at 1.63 Å, 1 Mn at 2.12 Å, 2 Mg at 2.17–2.24 Å
O ×8 at 0.6680 0.6959 0.7694; neighbours 1 Si at 1.62 Å, 1 Mn at 2.12 Å, 2 Mg at 2.21 Å
O ×8 at 0.5965 0.7029 0.9889; neighbours 1 Si at 1.63 Å, 1 Mn at 1.89 Å, 2 Mg at 2.31–2.37 Å
O ×8 at 0.6295 0.8424 0.8867; neighbours 1 Si at 1.65 Å, 1 Mn at 1.92 Å, 2 Mg at 2.24–2.32 Å
O ×8 at 0.5376 0.7633 0.4100; neighbours 1 Si at 1.62 Å, 1 Mn at 2.10 Å, 2 Mg at 2.16–2.26 Å
O ×8 at 0.7686 0.3558 0.0966; neighbours 1 Si at 1.64 Å, 1 Mn at 1.93 Å, 2 Mg at 2.22–2.39 Å
O ×8 at 0.8905 0.4914 0.0855; neighbours 1 Si at 1.65 Å, 1 Mn at 1.92 Å, 2 Mg at 2.23–2.39 Å
O ×8 at 0.8497 0.0456 0.5368; neighbours 1 Si at 1.63 Å, 1 Mn at 2.13 Å, 2 Mg at 2.18–2.21 Å
O ×8 at 0.5917 0.8997 0.1130; neighbours 1 Si at 1.64 Å, 1 Mn at 1.92 Å, 2 Mg at 2.23–2.50 Å
O ×8 at 0.9850 0.9041 0.8751; neighbours 1 Si at 1.63 Å, 1 Mn at 1.95 Å, 2 Mg at 2.18–2.57 Å
O ×8 at 0.7890 0.8092 0.6844; neighbours 1 Si at 1.64 Å, 1 Mn at 1.90 Å, 2 Mg at 2.23–2.35 Å
O ×8 at 0.8592 0.0470 0.8004; neighbours 1 Si at 1.63 Å, 1 Mn at 1.87 Å, 2 Mg at 2.24–2.33 Å
Volume 195.6 Å³ per formula unit, formation energy -57.10 eV per formula unit